Crystal structures (calculated, ±0.7 kcal/mol per atom)

### Na12Zn4Nb2Si6S3O36
Space group Cc (No. 9), 252 atoms in the conventional cell
Cell: a = 15.420 Å, b = 9.110 Å, c = 21.864 Å, β = 91.02 °
Na: neighbours 5 to 9 O at 2.20–3.00 Å
Nb: neighbours 6 O at 1.86–2.21 Å
Zn: neighbours 4 O at 1.89–2.22 Å
Si: neighbours 4 O at 1.57–1.73 Å
S: neighbours 4 O at 1.46–1.50 Å
O: neighbours 0 to 1 Si at 1.57–1.73 Å, 0 to 1 Zn at 1.89–2.22 Å, 1 to 4 Na at 2.20–3.00 Å, 0 to 1 S at 1.46–1.50 Å, 0 to 1 Nb at 1.86–2.21 Å
Volume 767.7 Å³ per formula unit, formation energy -3464 kcal/mol

---

### Na30Zn20Nb4Si9S27O144
Space group P1 (No. 1), 234 atoms in the conventional cell
Cell: a = 8.987 Å, b = 15.103 Å, c = 21.897 Å, α = 87.89 °, β = 88.95 °, γ = 89.00 °
Na: neighbours 5 to 8 O at 2.18–3.04 Å
Nb: neighbours 6 O at 1.79–2.12 Å
Zn: neighbours 4 to 6 O at 1.83–2.32 Å
Si: neighbours 4 O at 1.58–1.75 Å
S: neighbours 4 O at 1.43–1.55 Å
O: neighbours 0 to 1 Si at 1.58–1.75 Å, 0 to 1 Zn at 1.83–2.32 Å, 0 to 3 Na at 2.18–3.04 Å, 0 to 1 S at 1.43–1.55 Å, 0 to 1 Nb at 1.79–2.12 Å
Volume 2969.2 Å³ per formula unit, formation energy -11068 kcal/mol

---

### Na6Zn16Nb8Si3S33O144
Space group P1 (No. 1), 210 atoms in the conventional cell
Cell: a = 8.506 Å, b = 14.794 Å, c = 22.122 Å, α = 90.29 °, β = 90.56 °, γ = 90.08 °
Na: neighbours 6 to 7 O at 2.23–3.02 Å
Nb: neighbours 6 O at 1.77–2.10 Å
Zn: neighbours 6 O at 1.86–2.32 Å
Si: neighbours 4 O at 1.55–1.78 Å
S: neighbours 4 O at 1.42–1.61 Å
O: neighbours 0 to 1 S at 1.42–1.61 Å, 0 to 1 Zn at 1.86–2.32 Å, 0 to 1 Si at 1.55–1.78 Å, 0 to 2 Na at 2.23–3.02 Å, 0 to 1 Nb at 1.77–2.10 Å
Volume 2783.7 Å³ per formula unit, formation energy -8985 kcal/mol

---

### NaZnNbSiS2O12
Space group Cc (No. 9), 216 atoms in the conventional cell
Cell: a = 15.093 Å, b = 8.714 Å, c = 21.847 Å, β = 90.42 °
Na ×4 at 0.9951 0.0066 0.5078
Na ×4 at 0.8316 0.4998 0.1755
Na ×4 at 0.6737 0.9915 0.8422
Nb ×4 at 0.5067 0.4799 0.3557
Nb ×4 at 0.8321 0.5006 0.0236
Nb ×4 at 0.6692 0.0034 0.6896
Zn ×4 at 0.5186 0.4943 0.6465
Zn ×4 at 0.8328 0.4750 0.3164
Zn ×4 at 0.6482 0.9916 0.9795
Si ×4 at 0.6564 0.6501 0.7480
Si ×4 at 0.9750 0.6322 0.4102
Si ×4 at 0.6623 0.7067 0.0771
S ×4 at 0.8650 0.1242 0.7415
S ×4 at 0.5083 0.2121 0.7478
S ×4 at 0.6851 0.6419 0.4167
S ×4 at 0.8374 0.1954 0.4201
S ×4 at 0.5134 0.1451 0.0858
S ×4 at 0.8000 0.1488 0.0796
O ×4 at 0.9026 0.0297 0.6946
O ×4 at 0.5118 0.2844 0.6889
O ×4 at 0.6001 0.6058 0.6915
O ×4 at 0.5902 0.3854 0.3115
O ×4 at 0.5212 0.6801 0.2997
O ×4 at 0.9009 0.9272 0.3033
O ×4 at 0.7284 0.5947 0.3622
O ×4 at 0.8073 0.2813 0.3672
O ×4 at 0.9180 0.5951 0.3527
O ×4 at 0.9156 0.4054 0.9736
O ×4 at 0.8436 0.6972 0.9747
O ×4 at 0.7307 0.4236 0.9731
O ×4 at 0.5569 0.1218 0.0283
O ×4 at 0.6691 0.8082 0.0192
O ×4 at 0.7366 0.1260 0.0319
O ×4 at 0.7567 0.8822 0.6410
O ×4 at 0.6731 0.1745 0.6396
O ×4 at 0.5674 0.9136 0.6387
O ×4 at 0.8808 0.9359 0.5747
O ×4 at 0.5786 0.4008 0.5801
O ×4 at 0.9877 0.1973 0.5937
O ×4 at 0.5947 0.5686 0.4193
O ×4 at 0.9299 0.1394 0.4118
O ×4 at 0.9807 0.8297 0.4112
O ×4 at 0.7487 0.4314 0.2550
O ×4 at 0.9281 0.3756 0.2544
O ×4 at 0.8750 0.7143 0.2335
O ×4 at 0.9301 0.5494 0.0876
O ×4 at 0.7558 0.6015 0.0789
O ×4 at 0.8199 0.3188 0.0827
O ×4 at 0.5717 0.9339 0.9126
O ×4 at 0.7806 0.9336 0.9316
O ×4 at 0.6762 0.1949 0.9216
O ×4 at 0.7677 0.0835 0.7460
O ×4 at 0.5870 0.1032 0.7519
O ×4 at 0.6651 0.8396 0.7484
Volume 239.4 Å³ per formula unit, formation energy -871 kcal/mol

---

### Na6Zn2Nb4Si6S3O36
Space group P3c1 (No. 158), 114 atoms in the conventional cell
Cell: a = 8.849 Å, c = 21.876 Å
Na ×6 at 0.9884 0.6901 0.9161
Na ×2 at 0.0000 0.0000 0.4928
Na ×2 at 0.6667 0.3333 0.8277
Na ×2 at 0.3333 0.6667 0.1601
Nb ×2 at 0.0000 0.0000 0.6404
Nb ×2 at 0.6667 0.3333 0.9838
Nb ×2 at 0.3333 0.6667 0.0202
Nb ×2 at 0.3333 0.6667 0.3111
Zn ×2 at 0.0000 0.0000 0.3539
Zn ×2 at 0.6667 0.3333 0.6778
Si ×6 at 0.9560 0.3401 0.5889
Si ×6 at 0.6243 0.6600 0.9143
S ×6 at 0.2886 0.9917 0.2530
O ×6 at 0.1911 0.9692 0.3094
O ×6 at 0.8076 0.9925 0.7000
O ×6 at 0.8876 0.3758 0.6492
O ×6 at 0.4648 0.2933 0.0277
O ×6 at 0.5305 0.7099 0.9669
O ×6 at 0.1372 0.6367 0.3529
O ×6 at 0.9937 0.8138 0.4107
O ×6 at 0.9844 0.1676 0.5943
O ×6 at 0.6895 0.1471 0.7561
O ×6 at 0.6083 0.4710 0.9215
O ×6 at 0.3568 0.5021 0.0710
O ×6 at 0.3066 0.8319 0.2453
Volume 741.7 Å³ per formula unit, formation energy -3261 kcal/mol

---

### Na12Zn2Nb10Si15S3O72
Space group P1 (No. 1), 114 atoms in the conventional cell
Cell: a = 8.807 Å, b = 8.832 Å, c = 22.225 Å, α = 90.18 °, β = 90.09 °, γ = 119.88 °
Na: neighbours 6 to 8 O at 2.20–3.05 Å
Nb: neighbours 6 O at 1.84–2.26 Å
Zn: neighbours 5 O at 1.98–2.15 Å
Si: neighbours 4 O at 1.57–1.69 Å
S: neighbours 4 O at 1.44–1.49 Å
O: neighbours 0 to 1 Si at 1.57–1.69 Å, 0 to 1 Nb at 1.84–2.26 Å, 0 to 1 S at 1.44–1.49 Å, 0 to 3 Na at 2.20–3.05 Å, 0 to 1 Zn at 1.98–2.15 Å
Volume 1498.9 Å³ per formula unit, formation energy -7074 kcal/mol